Relaxed crystal structures (calculated, from a machine-learned potential, ±1.2 kcal/mol per atom)

LuScO3
Space group P6_3cm (No. 185), 30 atoms in the conventional cell
Cell: a = 6.074 Å, c = 12.047 Å
Lu ×4 at 0.6667 0.3333 0.7330; neighbours 7 O at 2.25–2.56 Å
Lu ×2 at 0.0000 0.0000 0.7712; neighbours 7 O at 2.24–2.40 Å
Sc ×6 at 0.6665 0.6665 0.9989; neighbours 5 O at 2.03–2.05 Å
O ×6 at 0.6939 0.6939 0.1680; neighbours 1 Sc at 2.04 Å, 3 Lu at 2.24–2.25 Å
O ×6 at 0.6385 0.6385 0.8310; neighbours 1 Sc at 2.03 Å, 3 Lu at 2.28–2.31 Å
O ×4 at 0.6667 0.3333 0.5208; neighbours 3 Sc at 2.04 Å, 1 Lu at 2.56 Å
O ×2 at 0.0000 0.0000 0.9707; neighbours 3 Sc at 2.05 Å, 1 Lu at 2.40 Å
Volume 64.2 Å³ per formula unit, formation energy -453 kcal/mol
Same arrangement of atoms: LuAlO3, YTmO3, HoErO3, HoInO3

---

Cs3AuO
Space group P6_3/mmc (No. 194), 10 atoms in the conventional cell
Cell: a = 7.713 Å, c = 6.984 Å
Cs ×6 at 0.1615 0.3230 0.2500; neighbours 2 O at 2.78 Å, 8 Cs at 3.74–4.10 Å, 4 Au at 3.86–4.18 Å
Au ×2 at 0.6667 0.3333 0.2500; neighbours 12 Cs at 3.86–4.18 Å
O ×2 at 0.0000 0.0000 0.0000; neighbours 6 Cs at 2.78 Å
Volume 179.9 Å³ per formula unit, formation energy -95 kcal/mol
Same arrangement of atoms: Ba3BiN

---

BeCuO5F4
Space group P1 (No. 1), 22 atoms in the conventional cell
Cell: a = 5.419 Å, b = 5.464 Å, c = 8.651 Å, α = 89.57 °, β = 89.17 °, γ = 84.62 °
Be ×1 at 0.0187 0.5085 0.7454; neighbours 4 F at 1.56–1.58 Å
Be ×1 at 0.0328 0.4863 0.2447; neighbours 4 F at 1.56–1.58 Å
Cu ×1 at 0.0266 0.9981 0.9953; neighbours 4 F at 1.91–1.95 Å
Cu ×1 at 0.5268 0.4958 0.4956; neighbours 4 F at 1.91–1.93 Å, 1 O at 2.47 Å
O ×1 at 0.4469 0.7766 0.9787; neighbours 1 O at 1.28 Å
O ×1 at 0.6061 0.2426 0.0336; neighbours 1 O at 1.27 Å
O ×1 at 0.5829 0.1281 0.7984; neighbours 1 O at 1.25 Å
O ×1 at 0.4765 0.8862 0.2150; neighbours 1 O at 1.25 Å
O ×1 at 0.3783 0.9185 0.5737; neighbours 1 O at 1.20 Å, 1 Cu at 2.47 Å
O ×1 at 0.3702 0.0795 0.4781; neighbours 1 O at 1.20 Å
O ×1 at 0.8963 0.9522 0.4200; neighbours 1 O at 1.21 Å
O ×1 at 0.8768 0.0331 0.5494; neighbours 1 O at 1.21 Å
O ×1 at 0.5197 0.2859 0.8989; neighbours 2 O at 1.25–1.27 Å
O ×1 at 0.5340 0.7299 0.1130; neighbours 2 O at 1.25–1.28 Å
F ×1 at 0.0058 0.7499 0.8423; neighbours 1 Be at 1.56 Å, 1 Cu at 1.91 Å
F ×1 at 0.0649 0.2455 0.1471; neighbours 1 Be at 1.56 Å, 1 Cu at 1.92 Å
F ×1 at 0.2615 0.4900 0.6459; neighbours 1 Be at 1.56 Å, 1 Cu at 1.93 Å
F ×1 at 0.7883 0.4747 0.3445; neighbours 1 Be at 1.58 Å, 1 Cu at 1.91 Å
F ×1 at 0.7741 0.5244 0.6479; neighbours 1 Be at 1.58 Å, 1 Cu at 1.91 Å
F ×1 at 0.2718 0.4997 0.3433; neighbours 1 Be at 1.57 Å, 1 Cu at 1.92 Å
F ×1 at 0.0302 0.2651 0.8458; neighbours 1 Be at 1.58 Å, 1 Cu at 1.94 Å
F ×1 at 0.0108 0.7293 0.1434; neighbours 1 Be at 1.58 Å, 1 Cu at 1.95 Å
Volume 127.5 Å³ per formula unit, formation energy -326 kcal/mol

---

Mg2PrTm
Space group Fm-3m (No. 225), 16 atoms in the conventional cell
Cell: a = 7.606 Å
Pr ×4 at 0.0000 0.0000 0.5000; neighbours 8 Mg at 3.29 Å, 6 Tm at 3.80 Å
Tm ×4 at 0.5000 0.0000 0.5000; neighbours 8 Mg at 3.29 Å, 6 Pr at 3.80 Å
Mg ×8 at 0.2500 0.7500 0.7500; neighbours 4 Tm at 3.29 Å, 4 Pr at 3.29 Å
Volume 110.0 Å³ per formula unit, formation energy -9 kcal/mol
Same arrangement of atoms: LaPrZn2, YAgHg2, PmSmZn2, YbSmAg2

---

Na6Cr2B4SO16
Space group Fddd (No. 70), 232 atoms in the conventional cell, origin choice 2
Cell: a = 13.625 Å, b = 13.750 Å, c = 13.819 Å
Na ×16 at 0.3750 0.3750 0.1569; neighbours 6 O at 2.37–2.48 Å
Na ×16 at 0.6250 0.9067 0.1250; neighbours 6 O at 2.32–2.46 Å
Na ×16 at 0.5947 0.3750 0.3750; neighbours 6 O at 2.33–2.46 Å
Cr ×16 at 0.2500 0.0000 0.2500; neighbours 6 O at 1.87–1.94 Å
B ×32 at 0.9620 0.2879 0.4603; neighbours 3 O at 1.36–1.39 Å
S ×8 at 0.3750 0.3750 0.3750; neighbours 4 O at 1.48 Å
O ×32 at 0.7315 0.7755 0.1371; neighbours 1 B at 1.36 Å, 1 Cr at 1.94 Å, 2 Na at 2.32–2.40 Å
O ×32 at 0.8838 0.2693 0.5217; neighbours 1 B at 1.39 Å, 1 Cr at 1.87 Å, 2 Na at 2.37–2.46 Å
O ×32 at 0.0229 0.3640 0.4808; neighbours 1 B at 1.37 Å, 1 Cr at 1.91 Å, 2 Na at 2.33–2.45 Å
O ×32 at 0.3122 0.3129 0.4368; neighbours 1 S at 1.48 Å, 3 Na at 2.46–2.48 Å
Volume 323.6 Å³ per formula unit, formation energy -1526 kcal/mol

---

Pd5GaP
Space group P4/mmm (No. 123), 7 atoms in the conventional cell
Cell: a = 3.868 Å, c = 6.738 Å
Ga ×1 at 0.5000 0.5000 0.0000; neighbours 12 Pd at 2.73–2.75 Å
P ×1 at 0.0000 0.0000 0.5000; neighbours 8 Pd at 2.40 Å
Pd ×4 at 0.0000 0.5000 0.2903; neighbours 2 P at 2.40 Å, 7 Pd at 2.73–2.83 Å, 2 Ga at 2.75 Å
Pd ×1 at 0.0000 0.0000 0.0000; neighbours 4 Ga at 2.73 Å, 8 Pd at 2.75 Å
Volume 100.8 Å³ per formula unit, formation energy -100 kcal/mol
Same arrangement of atoms: Pt5HgP, Pt5ZnAs, Pt5AgP, Pd5SnP

---

BaSrZnWO6
Space group F-43m (No. 216), 40 atoms in the conventional cell
Cell: a = 8.003 Å
Ba ×4 at 0.7500 0.7500 0.7500; neighbours 12 O at 2.83 Å
Sr ×4 at 0.2500 0.2500 0.2500; neighbours 12 O at 2.83 Å
Zn ×4 at 0.0000 0.5000 0.5000; neighbours 6 O at 2.09 Å
W ×4 at 0.0000 0.0000 0.5000; neighbours 6 O at 1.91 Å
O ×24 at 0.0000 0.2391 0.5000; neighbours 1 W at 1.91 Å, 1 Zn at 2.09 Å, 2 Ba at 2.83 Å, 2 Sr at 2.83 Å
Volume 128.1 Å³ per formula unit, formation energy -633 kcal/mol
Same arrangement of atoms: KLaVWO6, SrCaHfZrO6, CaZrTiSnO6, KNiLaTbO6

---

Ce3PtSi3
Space group Imm2 (No. 44), 14 atoms in the conventional cell
Cell: a = 4.068 Å, b = 4.262 Å, c = 18.230 Å
Ce ×2 at 0.5000 0.5000 0.4995; neighbours 8 Si at 3.17–3.33 Å, 4 Pt at 3.18 Å, 8 Ce at 3.93–4.26 Å
Ce ×2 at 0.0000 0.5000 0.3149; neighbours 7 Si at 3.06–3.19 Å, 10 Ce at 3.78–4.26 Å
Ce ×2 at 0.5000 0.0000 0.1850; neighbours 2 Pt at 3.05 Å, 5 Si at 3.06–3.18 Å, 10 Ce at 3.78–4.26 Å
Si ×2 at 0.0000 0.5000 0.1398; neighbours 2 Pt at 2.45 Å, 7 Ce at 3.06–3.33 Å
Si ×2 at 0.5000 0.0000 0.3596; neighbours 2 Si at 2.46 Å, 7 Ce at 3.06–3.32 Å
Si ×2 at 0.0000 0.0000 0.4360; neighbours 1 Pt at 2.35 Å, 2 Si at 2.46 Å, 6 Ce at 3.07–3.17 Å
Pt ×2 at 0.5000 0.5000 0.0652; neighbours 3 Si at 2.35–2.45 Å, 6 Ce at 3.05–3.18 Å
Volume 158.0 Å³ per formula unit, formation energy -152 kcal/mol

Relaxed crystal structures (±3 kJ/mol per atom)

### RbClO2
Space group Cmcm (No. 63), 16 atoms in the conventional cell
Cell: a = 6.278 Å, b = 6.421 Å, c = 7.694 Å
Rb ×4 at 0.0000 0.0000 0.0000; neighbours 8 O at 2.92–3.09 Å, 8 Cl at 3.54–3.95 Å
Cl ×4 at 0.0000 0.5366 0.7500; neighbours 2 O at 1.57 Å, 8 Rb at 3.54–3.95 Å
O ×8 at 0.7025 0.8199 0.2500; neighbours 1 Cl at 1.57 Å, 4 Rb at 2.92–3.09 Å
Volume 77.5 Å³ per formula unit, formation energy -320 kJ/mol

### K2ZnSiO4
Space group Pca2_1 (No. 29), 64 atoms in the conventional cell
Cell: a = 10.829 Å, b = 5.395 Å, c = 15.529 Å
K ×4 at 0.9835 0.9937 0.0615; neighbours 8 O at 2.63–3.49 Å
K ×4 at 0.7392 0.9506 0.1825; neighbours 9 O at 2.68–3.41 Å
K ×4 at 0.0154 0.5066 0.9384; neighbours 8 O at 2.60–3.39 Å
K ×4 at 0.2658 0.5527 0.8145; neighbours 8 O at 2.75–3.17 Å
Zn ×4 at 0.9913 0.4896 0.1885; neighbours 4 O at 1.95 Å
Zn ×4 at 0.2592 0.0357 0.9360; neighbours 4 O at 1.94–1.96 Å
Si ×4 at 0.0073 0.0124 0.8109; neighbours 4 O at 1.63 Å
Si ×4 at 0.7348 0.4692 0.0648; neighbours 4 O at 1.63 Å
O ×4 at 0.7028 0.2007 0.0219; neighbours 1 Si at 1.63 Å, 1 Zn at 1.94 Å, 4 K at 2.67–3.30 Å
O ×4 at 0.6053 0.5969 0.0961; neighbours 1 Si at 1.64 Å, 1 Zn at 1.95 Å, 4 K at 2.63–3.49 Å
O ×4 at 0.8234 0.4315 0.1485; neighbours 1 Si at 1.63 Å, 1 Zn at 1.95 Å, 4 K at 2.75–3.23 Å
O ×4 at 0.0252 0.8292 0.2241; neighbours 1 Si at 1.63 Å, 1 Zn at 1.95 Å, 4 K at 2.68–3.23 Å
O ×4 at 0.2982 0.3483 0.9935; neighbours 1 Si at 1.63 Å, 1 Zn at 1.95 Å, 5 K at 2.62–3.41 Å
O ×4 at 0.4168 0.9120 0.8909; neighbours 1 Si at 1.63 Å, 1 Zn at 1.96 Å, 4 K at 2.60–3.39 Å
O ×4 at 0.1499 0.0755 0.8382; neighbours 1 Si at 1.64 Å, 1 Zn at 1.94 Å, 4 K at 2.70–3.15 Å
O ×4 at 0.9869 0.7190 0.7897; neighbours 1 Si at 1.63 Å, 1 Zn at 1.95 Å, 4 K at 2.60–3.21 Å
Volume 113.4 Å³ per formula unit, formation energy -1911 kJ/mol

### Ga4GeO8
Space group C2/m (No. 12), 26 atoms in the conventional cell
Cell: a = 12.159 Å, b = 2.994 Å, c = 9.363 Å, β = 125.25 °
Ga ×4 at 0.9616 0.5000 0.7820; neighbours 4 O at 1.81–1.87 Å
Ga ×4 at 0.7581 0.0000 0.8609; neighbours 6 O at 1.91–2.07 Å
Ge ×2 at 0.0000 0.0000 0.5000; neighbours 6 O at 1.82–1.94 Å
O ×4 at 0.8890 0.0000 0.8047; neighbours 3 Ga at 1.81–1.94 Å
O ×4 at 0.9405 0.5000 0.5713; neighbours 1 Ga at 1.84 Å, 2 Ge at 1.94 Å
O ×4 at 0.1455 0.5000 0.9619; neighbours 4 Ga at 1.87–2.07 Å
O ×4 at 0.3404 0.5000 0.2842; neighbours 1 Ge at 1.82 Å, 2 Ga at 1.91 Å
Volume 139.2 Å³ per formula unit, formation energy -2771 kJ/mol

### VP2O7
Space group C2/c (No. 15), 40 atoms in the conventional cell
Cell: a = 14.997 Å, b = 4.147 Å, c = 9.506 Å, β = 126.25 °
V ×4 at 0.0000 0.7554 0.7500; neighbours 6 O at 1.59–2.56 Å
P ×8 at 0.1711 0.4956 0.1509; neighbours 4 O at 1.48–1.59 Å
O ×4 at 0.0000 0.1392 0.7500; neighbours 2 V at 1.59–2.56 Å
O ×8 at 0.1349 0.6567 0.9857; neighbours 1 P at 1.48 Å, 1 V at 1.98 Å
O ×8 at 0.5882 0.1700 0.6616; neighbours 1 P at 1.48 Å, 1 V at 1.97 Å
O ×8 at 0.2647 0.2470 0.1932; neighbours 2 P at 1.59 Å
Volume 119.2 Å³ per formula unit, formation energy -2401 kJ/mol